# Crystal structure (calculated, ±5 kJ/mol per atom)

Li2MgBi
Space group F-43m (No. 216), 16 atoms in the conventional cell
Cell: a = 7.056 Å
Li ×4 at 0.7500 0.7500 0.2500; neighbours 4 Li at 3.06 Å, 4 Mg at 3.06 Å
Li ×4 at 0.0000 0.0000 0.0000; neighbours 4 Bi at 3.06 Å, 4 Li at 3.06 Å
Mg ×4 at 0.5000 0.5000 0.5000; neighbours 4 Li at 3.06 Å, 4 Bi at 3.06 Å
Bi ×4 at 0.2500 0.7500 0.2500; neighbours 4 Li at 3.06 Å, 4 Mg at 3.06 Å
Volume 87.8 Å³ per formula unit, formation energy -113 kJ/mol